Crystal structures (computed, ±0.05 eV/atom)

### CoH12PO9
Space group P1 (No. 1), 92 atoms in the conventional cell
Cell: a = 5.957 Å, b = 11.376 Å, c = 12.775 Å, α = 84.50 °, β = 86.01 °, γ = 87.59 °
Co: neighbours 3 to 4 O at 1.88–2.08 Å
P: neighbours 2 O at 1.54–1.64 Å, 1 P at 2.27–2.29 Å
H: neighbours 0 to 1 O at 0.96–1.00 Å, 0 to 1 H at 0.74 Å
O: neighbours 0 to 1 P at 1.54–1.64 Å, 0 to 2 Co at 1.88–2.08 Å, 0 to 2 H at 0.96–1.00 Å, 0 to 1 O at 1.44–1.48 Å
Volume 214.8 Å³ per formula unit, formation energy -0.835 eV/atom

---

### Co3H8P2O12
Space group P1 (No. 1), 100 atoms in the conventional cell
Cell: a = 5.004 Å, b = 10.329 Å, c = 18.490 Å, α = 89.08 °, β = 88.38 °, γ = 89.90 °
Co: neighbours 4 to 6 O at 1.91–2.50 Å
P: neighbours 4 O at 1.51–1.58 Å
H: neighbours 1 O at 0.97–0.99 Å
O: neighbours 0 to 1 P at 1.51–1.58 Å, 1 to 2 Co at 1.91–2.50 Å, 0 to 2 H at 0.97–0.99 Å
Volume 238.8 Å³ per formula unit, formation energy -1.609 eV/atom

---

### CoH10P4O16
Space group P-1 (No. 2), 31 atoms in the conventional cell
Cell: a = 5.423 Å, b = 7.393 Å, c = 7.511 Å, α = 100.05 °, β = 98.75 °, γ = 96.61 °
Co ×1 at 0.5000 0.5000 0.5000; neighbours 6 O at 2.07–2.19 Å
P ×2 at 0.5819 0.2235 0.8008; neighbours 4 O at 1.49–1.57 Å
P ×2 at 0.9422 0.2540 0.3230; neighbours 4 O at 1.50–1.59 Å
H ×2 at 0.2851 0.0993 0.9190; neighbours 1 O at 1.00 Å
H ×2 at 0.1751 0.9975 0.2103; neighbours 1 O at 1.00 Å
H ×2 at 0.1346 0.2257 0.5813; neighbours 1 O at 0.99 Å
H ×2 at 0.5739 0.2878 0.1818; neighbours 1 O at 0.98 Å
H ×2 at 0.8531 0.4641 0.8321; neighbours 1 O at 1.00 Å
O ×2 at 0.4412 0.2858 0.6410; neighbours 1 P at 1.49 Å, 1 Co at 2.07 Å
O ×2 at 0.8170 0.3628 0.9004; neighbours 1 H at 1.00 Å, 1 P at 1.54 Å
O ×2 at 0.4166 0.2120 0.9544; neighbours 1 H at 1.00 Å, 1 P at 1.57 Å
O ×2 at 0.3497 0.9724 0.2532; neighbours 1 H at 1.00 Å, 1 P at 1.54 Å
O ×2 at 0.1611 0.4005 0.3224; neighbours 1 P at 1.51 Å, 1 Co at 2.07 Å
O ×2 at 0.6856 0.3399 0.3001; neighbours 1 H at 0.98 Å, 1 P at 1.59 Å, 1 Co at 2.19 Å
O ×2 at 0.9175 0.0833 0.1766; neighbours 1 P at 1.50 Å
O ×2 at 0.9570 0.2100 0.5193; neighbours 1 H at 0.99 Å, 1 P at 1.56 Å
Volume 289.9 Å³ per formula unit, formation energy -1.758 eV/atom

---

### CoH3PO4
Space group Pca2_1 (No. 29), 72 atoms in the conventional cell
Cell: a = 8.931 Å, b = 7.862 Å, c = 10.087 Å
Co ×4 at 0.0945 0.8752 0.9182; neighbours 6 O at 2.05–2.16 Å
Co ×4 at 0.9064 0.1304 0.0623; neighbours 6 O at 2.05–2.17 Å
P ×4 at 0.2469 0.2316 0.0223; neighbours 1 H at 1.39 Å, 3 O at 1.52–1.53 Å
P ×4 at 0.0911 0.8675 0.2409; neighbours 1 H at 1.39 Å, 3 O at 1.53–1.54 Å
H ×4 at 0.2198 0.2549 0.1573; neighbours 1 P at 1.39 Å
H ×4 at 0.9857 0.7379 0.2399; neighbours 1 P at 1.39 Å
H ×4 at 0.1302 0.5346 0.9127; neighbours 1 O at 0.99 Å
H ×4 at 0.9569 0.5875 0.9021; neighbours 1 O at 0.98 Å
H ×4 at 0.8637 0.4564 0.0664; neighbours 1 O at 0.98 Å
H ×4 at 0.0670 0.6008 0.7045; neighbours 1 O at 0.98 Å
O ×4 at 0.0587 0.6166 0.8734; neighbours 2 H at 0.98 Å, 1 Co at 2.11 Å
O ×4 at 0.9381 0.3824 0.1084; neighbours 2 H at 0.98 Å, 1 Co at 2.05 Å
O ×4 at 0.1120 0.1346 0.9668; neighbours 1 P at 1.53 Å, 2 Co at 2.07–2.10 Å
O ×4 at 0.2705 0.4047 0.9596; neighbours 1 P at 1.52 Å
O ×4 at 0.8893 0.8763 0.0135; neighbours 1 P at 1.53 Å, 2 Co at 2.06 Å
O ×4 at 0.1850 0.8471 0.1151; neighbours 1 P at 1.53 Å, 2 Co at 2.06–2.16 Å
O ×4 at 0.3140 0.8395 0.8650; neighbours 1 P at 1.53 Å, 2 Co at 2.05–2.17 Å
O ×4 at 0.9939 0.9615 0.7424; neighbours 1 P at 1.54 Å, 2 Co at 2.10–2.15 Å
Volume 88.5 Å³ per formula unit, formation energy -1.519 eV/atom

---

### Co2H12P2O13
Space group P2_1/c (No. 14), 116 atoms in the conventional cell
Cell: a = 7.130 Å, b = 18.224 Å, c = 10.221 Å, β = 131.77 °
Co ×2 at 0.5000 0.0000 0.5000; neighbours 6 O at 2.07–2.14 Å
Co ×2 at 0.5000 0.5000 0.5000; neighbours 6 O at 2.04–2.16 Å
Co ×4 at 0.8337 0.7563 0.0289; neighbours 6 O at 2.05–2.11 Å
P ×4 at 0.6546 0.6045 0.8221; neighbours 4 O at 1.51–1.62 Å
P ×4 at 0.9997 0.5966 0.2000; neighbours 4 O at 1.51–1.62 Å
H ×4 at 0.4319 0.6731 0.4307; neighbours 1 O at 0.98 Å
H ×4 at 0.8037 0.8344 0.8003; neighbours 1 O at 0.99 Å
H ×4 at 0.5686 0.7108 0.6096; neighbours 1 O at 0.98 Å
H ×4 at 0.1837 0.8570 0.2869; neighbours 1 O at 0.97 Å
H ×4 at 0.6822 0.2364 0.8444; neighbours 1 O at 0.97 Å
H ×4 at 0.7693 0.8888 0.9044; neighbours 1 O at 0.98 Å
H ×4 at 0.7219 0.0097 0.8792; neighbours 1 O at 0.98 Å
H ×4 at 0.8551 0.2701 0.0330; neighbours 1 O at 0.97 Å
H ×4 at 0.9254 0.9977 0.0857; neighbours 1 O at 0.99 Å
H ×4 at 0.8026 0.4279 0.9689; neighbours 1 O at 0.97 Å
H ×4 at 0.0811 0.3709 0.2759; neighbours 1 O at 0.98 Å
H ×4 at 0.4520 0.8867 0.6463; neighbours 1 O at 0.97 Å
O ×4 at 0.6860 0.5745 0.7002; neighbours 1 P at 1.51 Å, 1 Co at 2.04 Å
O ×4 at 0.2811 0.5875 0.3337; neighbours 1 P at 1.51 Å, 1 Co at 2.08 Å
O ×4 at 0.4817 0.2814 0.5045; neighbours 2 H at 0.98 Å, 1 Co at 2.09 Å
O ×4 at 0.9225 0.5848 0.0127; neighbours 2 P at 1.62 Å
O ×4 at 0.8400 0.2621 0.9326; neighbours 2 H at 0.97 Å, 1 Co at 2.11 Å
O ×4 at 0.7237 0.8403 0.8495; neighbours 2 H at 0.98 Å, 1 Co at 2.10 Å
O ×4 at 0.1398 0.0384 0.2874; neighbours 1 P at 1.52 Å, 1 Co at 2.09 Å
O ×4 at 0.5484 0.0686 0.6900; neighbours 1 P at 1.52 Å, 1 Co at 2.14 Å
O ×4 at 0.6318 0.6879 0.8100; neighbours 1 P at 1.52 Å, 1 Co at 2.08 Å
O ×4 at 0.0273 0.8328 0.2369; neighbours 2 H at 0.97 Å, 1 Co at 2.11 Å
O ×4 at 0.7713 0.9774 0.9745; neighbours 2 H at 0.98 Å, 1 Co at 2.16 Å
O ×4 at 0.0866 0.1736 0.3042; neighbours 1 P at 1.52 Å, 1 Co at 2.05 Å
O ×4 at 0.3454 0.9197 0.5465; neighbours 2 H at 0.97 Å, 1 Co at 2.07 Å
Volume 247.6 Å³ per formula unit, formation energy -1.530 eV/atom

---

### CoH12PO9
Space group P1 (No. 1), 92 atoms in the conventional cell
Cell: a = 7.068 Å, b = 10.074 Å, c = 13.436 Å, α = 90.69 °, β = 90.11 °, γ = 90.03 °
Co: neighbours 4 O at 1.89–2.04 Å
P: neighbours 2 O at 1.61–1.68 Å, 1 P at 2.28 Å
H: neighbours 0 to 1 O at 0.96–1.05 Å, 0 to 1 H at 0.74 Å
O: neighbours 0 to 1 P at 1.61–1.68 Å, 0 to 2 Co at 1.89–2.04 Å, 0 to 1 O at 1.47 Å, 0 to 3 H at 0.96–1.05 Å
Volume 239.2 Å³ per formula unit, formation energy -0.800 eV/atom